Relaxed crystal structures (computed, ±0.7 kcal/mol per atom)

Eu3InO
Space group Pm-3m (No. 221), 5 atoms in the conventional cell
Cell: a = 5.082 Å
Eu ×3 at 0.0000 0.5000 0.5000; neighbours 2 O at 2.54 Å, 8 Eu at 3.59 Å, 4 In at 3.59 Å
In ×1 at 0.0000 0.0000 0.0000; neighbours 12 Eu at 3.59 Å
O ×1 at 0.5000 0.5000 0.5000; neighbours 6 Eu at 2.54 Å
Volume 131.2 Å³ per formula unit, formation energy -171 kcal/mol

---

EuInO3
Space group Pnma (No. 62), 20 atoms in the conventional cell
Cell: a = 5.855 Å, b = 8.049 Å, c = 5.539 Å
Eu ×4 at 0.9355 0.2500 0.5203; neighbours 8 O at 2.27–2.91 Å
In ×4 at 0.5000 0.0000 0.5000; neighbours 6 O at 2.14–2.17 Å
O ×8 at 0.6922 0.0685 0.8121; neighbours 2 In at 2.14–2.15 Å, 3 Eu at 2.29–2.91 Å
O ×4 at 0.0608 0.2500 0.1327; neighbours 2 In at 2.17 Å, 2 Eu at 2.27–2.35 Å
Volume 65.3 Å³ per formula unit, formation energy -308 kcal/mol